Relaxed crystal structures (calculated, ±5 kJ/mol per atom)

### LiFeP5O15
Space group P2_1/c (No. 14), 88 atoms in the conventional cell
Cell: a = 8.581 Å, b = 13.421 Å, c = 10.321 Å, β = 101.70 °
Li ×4; neighbours 5 O at 1.88–2.35 Å
Fe ×2; neighbours 6 O at 1.99 Å
Fe ×2; neighbours 6 O at 1.97–2.01 Å
P ×4; neighbours 4 O at 1.49–1.59 Å
P ×4; neighbours 4 O at 1.48–1.58 Å
P ×4; neighbours 4 O at 1.45–1.62 Å
P ×4; neighbours 4 O at 1.46–1.61 Å
P ×4; neighbours 4 O at 1.49–1.57 Å
O ×4; neighbours 1 P at 1.46 Å, 1 Li at 1.88 Å
O ×4; neighbours 1 P at 1.49 Å, 1 Fe at 1.99 Å
O ×4; neighbours 2 P at 1.59–1.61 Å
O ×4; neighbours 1 P at 1.45 Å, 1 Li at 1.90 Å
O ×4; neighbours 1 P at 1.48 Å, 1 Fe at 2.00 Å
O ×4; neighbours 2 P at 1.57–1.62 Å
O ×4; neighbours 1 P at 1.50 Å, 1 Fe at 1.97 Å, 1 Li at 2.24 Å
O ×4; neighbours 1 P at 1.50 Å, 1 Fe at 1.98 Å, 1 Li at 2.35 Å
O ×4; neighbours 1 P at 1.49 Å, 1 Fe at 1.99 Å
O ×4; neighbours 2 P at 1.58–1.60 Å
O ×4; neighbours 1 P at 1.49 Å, 1 Fe at 2.01 Å
O ×4; neighbours 2 P at 1.54–1.60 Å
O ×4; neighbours 1 P at 1.49 Å, 1 Li at 2.13 Å
O ×4; neighbours 2 P at 1.57 Å
O ×4; neighbours 1 P at 1.53 Å
Volume 291.0 Å³ per formula unit, formation energy -4739 kJ/mol

### K2GaOF5
Space group C2/c (No. 15), 36 atoms in the conventional cell
Cell: a = 9.665 Å, b = 7.433 Å, c = 8.065 Å, β = 95.15 °
K ×8; neighbours 7 F at 2.61–2.84 Å, 1 O at 3.42 Å
Ga ×4; neighbours 5 F at 1.84–1.86 Å, 1 O at 2.34 Å
O ×4; neighbours 1 Ga at 2.34 Å, 2 K at 3.42 Å
F ×8; neighbours 1 Ga at 1.86 Å, 3 K at 2.61–2.77 Å
F ×4; neighbours 1 Ga at 1.85 Å, 4 K at 2.70–2.84 Å
F ×8; neighbours 1 Ga at 1.84 Å, 2 K at 2.63 Å
Volume 144.3 Å³ per formula unit, formation energy -2084 kJ/mol

### Na6In5Ta3P12O48
Space group P1 (No. 1), 222 atoms in the conventional cell
Cell: a = 8.746 Å, b = 15.157 Å, c = 22.353 Å, α = 89.80 °, β = 89.83 °, γ = 89.93 °
Na: neighbours 5 to 8 O at 2.26–3.03 Å
Ta: neighbours 6 O at 1.91–2.02 Å
In: neighbours 6 O at 2.02–2.29 Å
P: neighbours 4 O at 1.49–1.59 Å
O: neighbours 1 P at 1.49–1.59 Å, 0 to 1 Ta at 1.91–2.02 Å, 0 to 3 Na at 2.26–3.03 Å, 0 to 1 In at 2.02–2.29 Å
Volume 987.7 Å³ per formula unit, formation energy -18286 kJ/mol

### Sr2Mn3H2P4O16
Space group P2_1/c (No. 14), 54 atoms in the conventional cell
Cell: a = 7.808 Å, b = 8.701 Å, c = 9.612 Å, β = 101.57 °
Sr ×4; neighbours 9 O at 2.54–3.02 Å
Mn ×2; neighbours 6 O at 2.15–2.17 Å
Mn ×4; neighbours 6 O at 2.11–2.44 Å
P ×4; neighbours 4 O at 1.53 Å
P ×4; neighbours 4 O at 1.52–1.58 Å
H ×4; neighbours 1 O at 1.01 Å
O ×4; neighbours 1 P at 1.54 Å, 2 Mn at 2.11–2.17 Å
O ×4; neighbours 1 P at 1.54 Å, 2 Mn at 2.11–2.17 Å
O ×4; neighbours 1 P at 1.53 Å, 1 Mn at 2.15 Å, 1 Sr at 2.54 Å
O ×4; neighbours 1 P at 1.54 Å, 2 Sr at 2.56–2.74 Å
O ×4; neighbours 1 P at 1.52 Å, 1 Mn at 2.13 Å, 2 Sr at 2.74–3.02 Å
O ×4; neighbours 1 P at 1.52 Å, 2 Mn at 2.15–2.44 Å, 1 Sr at 2.79 Å
O ×4; neighbours 1 P at 1.53 Å, 1 Mn at 2.38 Å, 2 Sr at 2.60–2.76 Å
O ×4; neighbours 1 H at 1.01 Å, 1 P at 1.58 Å, 1 Sr at 2.56 Å
Volume 319.9 Å³ per formula unit, formation energy -6825 kJ/mol

### DyFeC2
Space group Amm2 (No. 38), 8 atoms in the conventional cell
Cell: a = 3.536 Å, b = 4.541 Å, c = 5.998 Å
Dy ×2; neighbours 8 C at 2.60–2.66 Å, 8 Fe at 2.95–4.04 Å, 8 Dy at 3.54–4.54 Å
Fe ×2; neighbours 4 C at 1.94–1.99 Å, 8 Dy at 2.95–4.04 Å, 2 Fe at 3.54 Å
C ×4; neighbours 1 C at 1.40 Å, 2 Fe at 1.94–1.99 Å, 4 Dy at 2.60–2.66 Å
Volume 48.1 Å³ per formula unit, formation energy -114 kJ/mol

### LiErO3
Space group Pm-3m (No. 221), 5 atoms in the conventional cell
Cell: a = 3.608 Å
Li ×1; neighbours 6 O at 1.80 Å
Er ×1; neighbours 12 O at 2.55 Å
O ×3; neighbours 2 Li at 1.80 Å, 4 Er at 2.55 Å
Volume 47.0 Å³ per formula unit, formation energy -956 kJ/mol

### Na3Ca3AlS6O24
Space group P1 (No. 1), 111 atoms in the conventional cell
Cell: a = 8.503 Å, b = 8.560 Å, c = 22.731 Å, α = 87.99 °, β = 87.35 °, γ = 62.12 °
Na: neighbours 5 to 8 O at 2.28–3.02 Å
Ca: neighbours 6 to 8 O at 2.24–2.94 Å
Al: neighbours 6 O at 1.84–1.96 Å
S: neighbours 4 O at 1.44–1.51 Å
O: neighbours 1 S at 1.44–1.51 Å, 0 to 2 Ca at 2.24–2.94 Å, 0 to 2 Na at 2.28–3.02 Å, 0 to 1 Al at 1.84–1.96 Å
Volume 486.9 Å³ per formula unit, formation energy -8102 kJ/mol

### NpTe
Space group Fm-3m (No. 225), 8 atoms in the conventional cell
Cell: a = 6.199 Å
Np ×4; neighbours 6 Te at 3.10 Å, 12 Np at 4.38 Å
Te ×4; neighbours 6 Np at 3.10 Å
Volume 59.6 Å³ per formula unit, formation energy -218 kJ/mol